Relaxed crystal structures (calculated, ±0.7 kcal/mol per atom)

### AgN2I3
Space group P1 (No. 1), 24 atoms in the conventional cell
Cell: a = 4.254 Å, b = 6.101 Å, c = 24.237 Å, α = 95.60 °, β = 92.12 °, γ = 98.78 °
Ag ×1 at 0.7973 0.7902 0.3015
Ag ×1 at 0.1941 0.1988 0.6986
Ag ×1 at 0.0237 0.6843 0.8083
Ag ×1 at 0.9620 0.2957 0.1937
I ×1 at 0.6531 0.2230 0.6206
I ×1 at 0.3253 0.7541 0.3777
I ×1 at 0.4482 0.3441 0.1199
I ×1 at 0.5360 0.6405 0.8828
I ×1 at 0.8680 0.2471 0.4478
I ×1 at 0.1474 0.6910 0.5384
I ×1 at 0.1710 0.1325 0.9638
I ×1 at 0.8907 0.7574 0.0546
I ×1 at 0.2898 0.8868 0.1949
I ×1 at 0.6945 0.0968 0.8041
I ×1 at 0.4960 0.6802 0.6949
I ×1 at 0.4856 0.3005 0.3049
N ×1 at 0.9141 0.3157 0.7629
N ×1 at 0.0723 0.6705 0.2368
N ×1 at 0.6679 0.0586 0.2514
N ×1 at 0.3154 0.9221 0.7485
N ×1 at 0.8297 0.2791 0.9798
N ×1 at 0.2186 0.8647 0.0011
N ×1 at 0.2044 0.3825 0.5067
N ×1 at 0.7948 0.7838 0.5063
Volume 154.4 Å³ per formula unit, formation energy 159 kcal/mol

### Ag3N2IO6
Space group P2_12_12_1 (No. 19), 48 atoms in the conventional cell
Cell: a = 7.587 Å, b = 9.080 Å, c = 10.906 Å
Ag ×4 at 0.7743 0.7828 0.1857
Ag ×4 at 0.3278 0.2397 0.6926
Ag ×4 at 0.6855 0.2939 0.0437
I ×4 at 0.9851 0.8938 0.3754
N ×4 at 0.4986 0.5228 0.0086
N ×4 at 0.5302 0.5107 0.2886
O ×4 at 0.8927 0.9181 0.6940
O ×4 at 0.0112 0.3343 0.5510
O ×4 at 0.1260 0.5172 0.4514
O ×4 at 0.8215 0.4349 0.8089
O ×4 at 0.6703 0.2376 0.4798
O ×4 at 0.4811 0.8795 0.2496
Volume 187.8 Å³ per formula unit, formation energy −28 kcal/mol

### Ag2NIO3
Space group P2_12_12_1 (No. 19), 56 atoms in the conventional cell
Cell: a = 7.266 Å, b = 7.671 Å, c = 17.026 Å
Ag ×4 at 0.8249 0.5185 0.6929
Ag ×4 at 0.7461 0.0274 0.0586
Ag ×4 at 0.2156 0.4706 0.6849
Ag ×4 at 0.8288 0.4708 0.9410
I ×4 at 0.5415 0.3541 0.0480
I ×4 at 0.0295 0.6603 0.8201
N ×4 at 0.0033 0.2109 0.4289
N ×4 at 0.9770 0.6475 0.2955
O ×4 at 0.9209 0.0670 0.4287
O ×4 at 0.9563 0.3309 0.3844
O ×4 at 0.3630 0.7676 0.9754
O ×4 at 0.8688 0.1900 0.1786
O ×4 at 0.1676 0.1969 0.1727
O ×4 at 0.5297 0.4496 0.7353
Volume 118.6 Å³ per formula unit, formation energy −49 kcal/mol

### NaAgI2O3
Space group P-1 (No. 2), 56 atoms in the conventional cell
Cell: a = 7.887 Å, b = 8.672 Å, c = 20.463 Å, α = 89.48 °, β = 79.51 °, γ = 89.92 °
Na ×2 at 0.7906 0.8104 0.3708
Na ×2 at 0.6438 0.3161 0.1288
Na ×2 at 0.8950 0.6798 0.8293
Na ×2 at 0.6736 0.1824 0.6693
Ag ×2 at 0.0796 0.8120 0.2264
Ag ×2 at 0.6975 0.1660 0.2787
Ag ×2 at 0.6467 0.6851 0.7269
Ag ×2 at 0.2699 0.3260 0.7810
I ×2 at 0.3973 0.6529 0.1599
I ×2 at 0.5525 0.4625 0.3540
I ×2 at 0.9646 0.8514 0.6615
I ×2 at 0.1135 0.0337 0.8561
I ×2 at 0.3948 0.0444 0.1861
I ×2 at 0.5133 0.0713 0.3977
I ×2 at 0.9558 0.4588 0.6851
I ×2 at 0.0775 0.4234 0.8978
O ×2 at 0.7619 0.6727 0.4836
O ×2 at 0.7402 0.2033 0.0119
O ×2 at 0.7913 0.7585 0.9557
O ×2 at 0.7931 0.2439 0.5398
O ×2 at 0.7312 0.3146 0.4988
O ×2 at 0.6473 0.7319 0.9850
O ×2 at 0.6970 0.0921 0.9840
O ×2 at 0.8538 0.6328 0.5217
O ×2 at 0.5850 0.6790 0.3236
O ×2 at 0.3796 0.4271 0.1657
O ×2 at 0.1500 0.8197 0.8247
O ×2 at 0.9471 0.0771 0.6673
Volume 172.0 Å³ per formula unit, formation energy −75 kcal/mol